## Relaxed crystal structures (calculated, ±0.03 eV/atom)

### LaB2ClO4
Space group P-1 (No. 2), 16 atoms in the conventional cell
Cell: a = 4.215 Å, b = 6.590 Å, c = 8.129 Å, α = 82.12 °, β = 89.37 °, γ = 72.08 °
La ×2 at 0.2179 0.0291 0.2230; neighbours 7 O at 2.41–2.83 Å, 3 Cl at 2.96–3.15 Å
B ×2 at 0.1658 0.3508 0.8544; neighbours 3 O at 1.34–1.40 Å
B ×2 at 0.4377 0.4364 0.1929; neighbours 3 O at 1.32–1.39 Å
Cl ×2 at 0.1482 0.2037 0.5427; neighbours 3 La at 2.96–3.15 Å
O ×2 at 0.9010 0.5375 0.8245; neighbours 2 B at 1.38 Å, 1 La at 2.72 Å
O ×2 at 0.4791 0.3744 0.8203; neighbours 2 B at 1.39 Å, 1 La at 2.64 Å
O ×2 at 0.6361 0.2355 0.2097; neighbours 1 B at 1.32 Å, 2 La at 2.41–2.53 Å
O ×2 at 0.8383 0.8460 0.0804; neighbours 1 B at 1.34 Å, 3 La at 2.48–2.83 Å
Volume 106.3 Å³ per formula unit, formation energy -3.052 eV/atom

---

### Mg2BN2Cl
Space group Pbca (No. 61), 48 atoms in the conventional cell
Cell: a = 6.582 Å, b = 9.754 Å, c = 10.554 Å
Mg ×8 at 0.1986 0.4528 0.5574; neighbours 3 N at 2.08–2.16 Å, 3 Cl at 2.54–3.02 Å
Mg ×8 at 0.4412 0.7479 0.3089; neighbours 3 N at 2.03–2.07 Å, 2 Cl at 2.60–2.97 Å
B ×8 at 0.1435 0.5379 0.3011; neighbours 2 N at 1.33 Å
N ×8 at 0.5702 0.4419 0.1220; neighbours 1 B at 1.33 Å, 3 Mg at 2.03–2.16 Å
N ×8 at 0.7945 0.1399 0.2742; neighbours 1 B at 1.34 Å, 3 Mg at 2.07–2.09 Å
Cl ×8 at 0.9363 0.6578 0.9590; neighbours 5 Mg at 2.54–3.02 Å
Volume 84.7 Å³ per formula unit, formation energy -1.367 eV/atom

---

### Mg3B7ClO13
Space group Pca2_1 (No. 29), 96 atoms in the conventional cell
Cell: a = 8.517 Å, b = 8.507 Å, c = 12.050 Å
Mg ×4 at 0.4840 0.4698 0.2505; neighbours 4 O at 2.00–2.06 Å, 1 Cl at 2.58 Å
Mg ×4 at 0.4843 0.0307 0.2530; neighbours 4 O at 2.02–2.06 Å, 1 Cl at 2.58 Å
Mg ×4 at 0.2587 0.2512 0.9751; neighbours 4 O at 2.00–2.05 Å, 1 Cl at 2.58 Å
B ×4 at 0.4053 0.7500 0.5726; neighbours 4 O at 1.44–1.54 Å
B ×4 at 0.4550 0.7507 0.1011; neighbours 3 O at 1.37 Å
B ×4 at 0.7530 0.0968 0.4204; neighbours 4 O at 1.44–1.55 Å
B ×4 at 0.7529 0.4030 0.4198; neighbours 4 O at 1.44–1.55 Å
B ×4 at 0.0022 0.4967 0.9999; neighbours 4 O at 1.45–1.50 Å
B ×4 at 0.2564 0.7528 0.2476; neighbours 4 O at 1.45–1.49 Å
B ×4 at 0.5018 0.9975 0.0005; neighbours 4 O at 1.46–1.49 Å
Cl ×4 at 0.7764 0.7497 0.2624; neighbours 3 Mg at 2.58 Å
O ×4 at 0.0429 0.3293 0.0245; neighbours 2 B at 1.37–1.50 Å, 1 Mg at 2.04 Å
O ×4 at 0.1168 0.6697 0.6852; neighbours 2 B at 1.37–1.49 Å, 1 Mg at 2.06 Å
O ×4 at 0.9624 0.0888 0.1049; neighbours 2 B at 1.37–1.49 Å, 1 Mg at 2.06 Å
O ×4 at 0.9667 0.8370 0.0213; neighbours 2 B at 1.46 Å, 1 Mg at 2.00 Å
O ×4 at 0.1404 0.8256 0.1750; neighbours 2 B at 1.45 Å, 1 Mg at 2.04 Å
O ×4 at 0.0495 0.5901 0.0951; neighbours 2 B at 1.44 Å, 1 Mg at 2.02 Å
O ×4 at 0.1645 0.4801 0.4801; neighbours 2 B at 1.44 Å, 1 Mg at 2.05 Å
O ×4 at 0.7323 0.2503 0.9892; neighbours 3 B at 1.54 Å
O ×4 at 0.8321 0.9720 0.4786; neighbours 2 B at 1.44–1.46 Å, 1 Mg at 2.05 Å
O ×4 at 0.9109 0.4604 0.4005; neighbours 2 B at 1.45 Å, 1 Mg at 2.00 Å
O ×4 at 0.8285 0.1251 0.3147; neighbours 2 B at 1.45 Å, 1 Mg at 2.02 Å
O ×4 at 0.6770 0.3649 0.3160; neighbours 2 B at 1.45–1.46 Å, 1 Mg at 2.03 Å
O ×4 at 0.5888 0.0577 0.4049; neighbours 2 B at 1.45 Å, 1 Mg at 2.05 Å
Volume 218.3 Å³ per formula unit, formation energy -2.871 eV/atom


Mg3B7ClO13
Space group F-43c (No. 219), 192 atoms in the conventional cell
Cell: a = 11.997 Å
Mg ×24; neighbours 4 O at 2.02 Å, 2 Cl at 3.00 Å
B ×24; neighbours 4 O at 1.46 Å
B ×32; neighbours 4 O at 1.43–1.66 Å
Cl ×8; neighbours 6 Mg at 3.00 Å
O ×96; neighbours 2 B at 1.43–1.46 Å, 1 Mg at 2.02 Å
O ×8; neighbours 4 B at 1.66 Å
Volume 215.8 Å³ per formula unit, formation energy -2.863 eV/atom

BNCl2
Space group R3 (No. 146), 36 atoms in the conventional cell
Cell: a = 8.787 Å, c = 9.928 Å
B ×9; neighbours 2 N at 1.43 Å, 1 Cl at 1.74 Å
N ×9; neighbours 2 B at 1.43 Å, 1 Cl at 1.71 Å
Cl ×9; neighbours 1 B at 1.74 Å
Cl ×9; neighbours 1 N at 1.71 Å
Volume 73.8 Å³ per formula unit, formation energy -0.660 eV/atom